# Crystal structures (calculated, ±0.03 eV per atom)

GaMo4Se8
Space group P1 (No. 1), 13 atoms in the conventional cell
Cell: a = 6.354 Å, b = 6.758 Å, c = 6.770 Å, α = 88.15 °, β = 73.54 °, γ = 87.08 °
Ga ×1 at 0.5378 0.8800 0.3972; neighbours 4 Se at 2.41–2.50 Å
Mo ×1 at 0.9702 0.3669 0.2827; neighbours 5 Se at 2.44–2.78 Å, 3 Mo at 2.60–2.78 Å
Mo ×1 at 0.1516 0.4742 0.9027; neighbours 4 Se at 2.34–2.59 Å, 2 Mo at 2.60–2.81 Å
Mo ×1 at 0.1101 0.0518 0.0232; neighbours 6 Se at 2.44–2.86 Å, 2 Mo at 2.71–2.75 Å
Mo ×1 at 0.7550 0.2778 0.9934; neighbours 5 Se at 2.42–2.83 Å, 3 Mo at 2.71–2.81 Å
Se ×1 at 0.3529 0.7914 0.7487; neighbours 1 Ga at 2.41 Å, 2 Mo at 2.59–2.69 Å
Se ×1 at 0.6125 0.5244 0.2969; neighbours 2 Mo at 2.44–2.61 Å, 1 Ga at 2.50 Å
Se ×1 at 0.8021 0.9279 0.9221; neighbours 2 Mo at 2.42–2.44 Å
Se ×1 at 0.1794 0.6682 0.1925; neighbours 3 Mo at 2.45–2.86 Å
Se ×1 at 0.3641 0.1529 0.2498; neighbours 1 Ga at 2.43 Å, 3 Mo at 2.65–2.78 Å
Se ×1 at 0.8813 0.0171 0.4144; neighbours 1 Ga at 2.45 Å, 2 Mo at 2.53–2.64 Å
Se ×1 at 0.9015 0.4847 0.6857; neighbours 3 Mo at 2.45–2.77 Å
Se ×1 at 0.4387 0.2398 0.7762; neighbours 3 Mo at 2.34–2.83 Å
Volume 278.4 Å³ per formula unit, formation energy -4.14 eV per formula unit

VSO5
Space group P4/n (No. 85), 14 atoms in the conventional cell, origin choice 2
Cell: a = 6.232 Å, c = 4.046 Å
V ×2 at 0.7500 0.7500 0.3829; neighbours 6 O at 1.59–2.45 Å
S ×2 at 0.7500 0.2500 0.5000; neighbours 4 O at 1.47 Å
O ×8 at 0.2879 0.9375 0.7122; neighbours 1 S at 1.47 Å, 1 V at 2.00 Å
O ×2 at 0.2500 0.2500 0.2236; neighbours 2 V at 1.59–2.45 Å
Volume 78.6 Å³ per formula unit, formation energy -13.71 eV per formula unit

Li2FeF4
Space group R-3 (No. 148), 126 atoms in the conventional cell
Cell: a = 13.769 Å, c = 8.834 Å
Li ×18 at 0.8213 0.7887 0.1052; neighbours 4 F at 1.82–2.03 Å
Li ×18 at 0.5951 0.7393 0.0747; neighbours 6 F at 1.83–2.25 Å
Fe ×18 at 0.6174 0.5462 0.0796; neighbours 6 F at 1.93–2.19 Å
F ×18 at 0.5446 0.4509 0.2700; neighbours 3 Li at 1.84–2.12 Å, 1 Fe at 2.06 Å
F ×18 at 0.3148 0.9954 0.2247; neighbours 3 Li at 2.03–2.25 Å, 2 Fe at 2.10–2.19 Å
F ×18 at 0.5771 0.8141 0.2471; neighbours 2 Li at 1.92–2.06 Å, 2 Fe at 2.07–2.09 Å
F ×18 at 0.5351 0.7838 0.9238; neighbours 2 Li at 1.82 Å, 1 Fe at 1.93 Å
Volume 80.6 Å³ per formula unit, formation energy -19.78 eV per formula unit


# Crystal structure (±0.05 eV per atom)

Mg3Cd
Space group Pmm2 (No. 25), 4 atoms in the conventional cell
Cell: a = 3.204 Å, b = 5.041 Å, c = 5.362 Å
Mg ×1 at 0.5000 0.0000 0.6711; neighbours 4 Cd at 3.11–3.14 Å, 8 Mg at 3.11–3.20 Å
Mg ×1 at 0.5000 0.5000 0.3288; neighbours 8 Mg at 3.10–3.20 Å, 4 Cd at 3.11 Å
Mg ×1 at 0.0000 0.5000 0.8328; neighbours 2 Cd at 3.09 Å, 10 Mg at 3.10–3.20 Å
Cd ×1 at 0.0000 0.0000 0.1673; neighbours 10 Mg at 3.09–3.14 Å, 2 Cd at 3.20 Å
Volume 86.6 Å³ per formula unit, formation energy -0.15 eV per formula unit